Crystal structures (computed, from a machine-learned potential, ±0.05 eV per atom)

### DyCo4Al
Space group Cmmm (No. 65), 12 atoms in the conventional cell
Cell: a = 4.912 Å, b = 8.697 Å, c = 4.012 Å
Dy ×2 at 0.5000 0.0000 0.0000
Al ×2 at 0.5000 0.5000 0.5000
Co ×4 at 0.5000 0.3233 0.0000
Co ×4 at 0.2500 0.2500 0.5000
Volume 85.7 Å³ per formula unit, formation energy -1.53 eV per formula unit

---

### DyCoAl
Space group Amm2 (No. 38), 24 atoms in the conventional cell
Cell: a = 8.433 Å, b = 5.364 Å, c = 9.196 Å
Dy ×4 at 0.2001 0.0000 0.6662
Dy ×4 at 0.3253 0.0000 0.3302
Al ×4 at 0.2695 0.0000 0.0041
Al ×4 at 0.0000 0.2469 0.4134
Co ×2 at 0.0000 0.0000 0.1659
Co ×4 at 0.5000 0.7654 0.5888
Co ×2 at 0.5000 0.0000 0.8290
Volume 52.0 Å³ per formula unit, formation energy -1.22 eV per formula unit

---

### DyCo4Al
Space group P-6m2 (No. 187), 6 atoms in the conventional cell
Cell: a = 5.030 Å, c = 3.900 Å
Dy ×1 at 0.6667 0.3333 0.5000
Al ×1 at 0.0000 0.0000 0.5000
Co ×1 at 0.3333 0.6667 0.5000
Co ×3 at 0.6617 0.8308 0.0000
Volume 85.5 Å³ per formula unit, formation energy -1.42 eV per formula unit
Same arrangement of atoms: EuPdCu4, CeCu4Al, CePt4Ga, EuAg4Al